Relaxed crystal structures (calculated, ±3 kJ/mol per atom)

NaWO4
Space group P-1 (No. 2), 24 atoms in the conventional cell
Cell: a = 6.000 Å, b = 6.979 Å, c = 8.591 Å, α = 108.99 °, β = 97.75 °, γ = 101.54 °
Na ×2 at 0.2236 0.2655 0.7062
Na ×2 at 0.7584 0.4501 0.5759
W ×2 at 0.7107 0.9851 0.7255
W ×2 at 0.7412 0.1603 0.1405
O ×2 at 0.8215 0.1671 0.6373
O ×2 at 0.5925 0.8593 0.9121
O ×2 at 0.4118 0.0219 0.7340
O ×2 at 0.1715 0.5971 0.6908
O ×2 at 0.0096 0.9505 0.8168
O ×2 at 0.8099 0.2393 0.9710
O ×2 at 0.6381 0.7427 0.5538
O ×2 at 0.6079 0.5165 0.8288
Volume 81.4 Å³ per formula unit, formation energy −1080 kJ/mol

NaW2O6
Space group Fm-3m (No. 225), 36 atoms in the conventional cell
Cell: a = 7.645 Å
Na ×4 at 0.0000 0.0000 0.0000
W ×8 at 0.2500 0.2500 0.7500
O ×24 at 0.2500 0.0000 0.7500
Volume 111.7 Å³ per formula unit, formation energy −1947 kJ/mol

Na2W2O5
Space group Ima2 (No. 46), 36 atoms in the conventional cell
Cell: a = 15.256 Å, b = 5.510 Å, c = 5.430 Å
Na ×8 at 0.3898 0.5251 0.0006
W ×4 at 0.5000 0.5000 0.4957
W ×4 at 0.2500 0.3517 0.5041
O ×8 at 0.4865 0.7498 0.2465
O ×8 at 0.3696 0.4279 0.4946
O ×4 at 0.2500 0.4693 0.8542
Volume 114.1 Å³ per formula unit, formation energy −1635 kJ/mol

Na14W19O57
Space group P4/mmm (No. 123), 90 atoms in the conventional cell
Cell: a = 3.843 Å, c = 73.083 Å
Na ×2 at 0.0000 0.0000 0.0523
Na ×2 at 0.0000 0.0000 0.3140
Na ×2 at 0.0000 0.0000 0.5795
Na ×2 at 0.0000 0.0000 0.8433
Na ×2 at 0.0000 0.0000 0.2594
Na ×2 at 0.0000 0.0000 0.3674
Na ×2 at 0.0000 0.0000 0.4735
W ×2 at 0.5000 0.5000 0.8698
W ×2 at 0.5000 0.5000 0.8167
W ×2 at 0.5000 0.5000 0.9743
W ×2 at 0.5000 0.5000 0.9212
W ×2 at 0.5000 0.5000 0.2346
W ×2 at 0.5000 0.5000 0.2879
W ×2 at 0.5000 0.5000 0.3409
W ×2 at 0.5000 0.5000 0.4470
W ×2 at 0.5000 0.5000 0.3940
W ×1 at 0.5000 0.5000 0.5000
O ×4 at 0.0000 0.5000 0.8174
O ×4 at 0.0000 0.5000 0.8688
O ×4 at 0.0000 0.5000 0.9221
O ×4 at 0.0000 0.5000 0.9734
O ×4 at 0.0000 0.5000 0.7640
O ×2 at 0.5000 0.5000 0.7907
O ×2 at 0.5000 0.5000 0.8432
O ×2 at 0.5000 0.5000 0.8955
O ×2 at 0.5000 0.5000 0.9477
O ×1 at 0.5000 0.5000 0.0000
O ×2 at 0.5000 0.5000 0.2619
O ×4 at 0.5000 0.0000 0.2882
O ×4 at 0.5000 0.0000 0.3410
O ×2 at 0.5000 0.5000 0.3144
O ×4 at 0.5000 0.0000 0.3940
O ×2 at 0.5000 0.5000 0.4205
O ×4 at 0.5000 0.0000 0.4470
O ×2 at 0.5000 0.5000 0.3675
O ×2 at 0.5000 0.0000 0.5000
O ×2 at 0.5000 0.5000 0.5265
Volume 1079.2 Å³ per formula unit, formation energy −19453 kJ/mol

NaW10O30
Space group C2 (No. 5), 82 atoms in the conventional cell
Cell: a = 10.794 Å, b = 7.454 Å, c = 13.906 Å, β = 104.33 °
Na ×2 at 0.0000 0.3013 0.0000
W ×4 at 0.8368 0.5557 0.4146
W ×4 at 0.6358 0.5541 0.6134
W ×4 at 0.7644 0.5702 0.9872
W ×4 at 0.5641 0.5324 0.1883
W ×4 at 0.9623 0.5357 0.7836
O ×4 at 0.8051 0.5860 0.6996
O ×4 at 0.1734 0.8012 0.6118
O ×4 at 0.9413 0.5592 0.2993
O ×4 at 0.7473 0.5493 0.5028
O ×4 at 0.5524 0.5399 0.7060
O ×4 at 0.9008 0.5072 0.0956
O ×4 at 0.6954 0.5123 0.2996
O ×4 at 0.1296 0.3013 0.5909
O ×2 at 0.0000 0.0195 0.5000
O ×4 at 0.0304 0.7951 0.1757
O ×4 at 0.6532 0.5697 0.0994
O ×4 at 0.8496 0.5316 0.8965
O ×4 at 0.5987 0.5942 0.9038
O ×4 at 0.0632 0.2962 0.2194
O ×2 at 0.0000 0.5832 0.5000
O ×4 at 0.2829 0.3064 0.0086
Volume 542.0 Å³ per formula unit, formation energy −8753 kJ/mol

Na6W7O21
Space group R-3 (No. 148), 102 atoms in the conventional cell
Cell: a = 14.420 Å, c = 6.675 Å
Na ×18 at 0.7136 0.5698 0.0021
W ×18 at 0.5229 0.6195 0.8332
W ×3 at 0.3333 0.6667 0.1667
O ×18 at 0.8559 0.7837 0.0003
O ×18 at 0.8797 0.9039 0.3364
O ×9 at 0.8333 0.1667 0.6667
O ×18 at 0.6190 0.5952 0.6671
Volume 400.7 Å³ per formula unit, formation energy −7372 kJ/mol